# Crystal structure (computed, machine-learned potential, ±0.7 kcal/mol per atom)

### AlBiSe4
Space group Cc (No. 9), 48 atoms in the conventional cell
Cell: a = 10.555 Å, b = 10.043 Å, c = 13.614 Å, β = 103.69 °
Al ×4 at 0.4965 0.0752 0.2891; neighbours 4 Se at 2.38–2.42 Å
Al ×4 at 0.4869 0.4301 0.9391; neighbours 4 Se at 2.36–2.42 Å
Bi ×4 at 0.3025 0.8952 0.4988; neighbours 6 Se at 2.68–3.47 Å
Bi ×4 at 0.7105 0.8050 0.5550; neighbours 7 Se at 2.73–3.40 Å
Se ×4 at 0.8255 0.1712 0.3098; neighbours 1 Se at 2.36 Å, 1 Al at 2.37 Å, 2 Bi at 3.40–3.47 Å
Se ×4 at 0.5310 0.9975 0.9632; neighbours 1 Al at 2.42 Å, 2 Bi at 2.79–2.82 Å
Se ×4 at 0.1834 0.1361 0.3939; neighbours 1 Al at 2.39 Å, 2 Bi at 2.73–2.94 Å
Se ×4 at 0.4909 0.6896 0.5938; neighbours 1 Al at 2.42 Å, 2 Bi at 2.75–2.95 Å
Se ×4 at 0.6836 0.9966 0.2379; neighbours 1 Se at 2.36 Å, 1 Al at 2.38 Å, 1 Bi at 3.25 Å
Se ×4 at 0.4864 0.6571 0.9850; neighbours 1 Al at 2.36 Å, 1 Se at 2.41 Å, 2 Bi at 3.29–3.34 Å
Se ×4 at 0.4879 0.3135 0.3096; neighbours 1 Se at 2.41 Å, 1 Al at 2.41 Å
Se ×4 at 0.3116 0.9814 0.1750; neighbours 1 Al at 2.38 Å, 2 Bi at 2.68–3.35 Å
Volume 175.3 Å³ per formula unit, formation energy -63 kcal/mol